Crystal structures (computed, machine-learned potential, ±0.03 eV/atom)

Zn3V2TeO10
Space group P2_1/c (No. 14), 64 atoms in the conventional cell
Cell: a = 5.249 Å, b = 30.450 Å, c = 5.477 Å, β = 98.98 °
V ×4 at 0.7511 0.4445 0.7791; neighbours 4 O at 1.66–1.81 Å
V ×4 at 0.9211 0.2053 0.2641; neighbours 4 O at 1.66–1.79 Å
Zn ×4 at 0.2237 0.8701 0.2638; neighbours 6 O at 1.99–2.32 Å
Zn ×4 at 0.3114 0.0583 0.6535; neighbours 4 O at 1.91–2.01 Å
Zn ×4 at 0.5884 0.7263 0.7228; neighbours 5 O at 1.95–2.28 Å
Te ×4 at 0.3257 0.1314 0.0718; neighbours 4 O at 1.87–2.07 Å
O ×4 at 0.8878 0.9009 0.1687; neighbours 1 Te at 1.87 Å, 2 Zn at 1.98–1.99 Å
O ×4 at 0.6768 0.0025 0.2582; neighbours 1 V at 1.66 Å, 1 Zn at 1.91 Å
O ×4 at 0.9305 0.5642 0.1682; neighbours 1 V at 1.67 Å, 1 Zn at 2.01 Å
O ×4 at 0.3197 0.7602 0.8621; neighbours 1 V at 1.70 Å, 2 Zn at 1.99–2.28 Å
O ×4 at 0.1920 0.2692 0.9287; neighbours 1 V at 1.74 Å, 2 Zn at 2.01–2.07 Å
O ×4 at 0.5200 0.6642 0.6591; neighbours 1 Te at 1.89 Å, 2 Zn at 1.95–2.03 Å
O ×4 at 0.1906 0.8315 0.5570; neighbours 1 V at 1.66 Å, 1 Zn at 2.02 Å
O ×4 at 0.9739 0.8245 0.9844; neighbours 1 V at 1.79 Å, 1 Te at 2.06 Å, 1 Zn at 2.32 Å
O ×4 at 0.3869 0.9202 0.4868; neighbours 1 V at 1.73 Å, 2 Zn at 1.98–2.06 Å
O ×4 at 0.6013 0.0858 0.0097; neighbours 1 V at 1.81 Å, 1 Te at 2.07 Å, 1 Zn at 2.31 Å
Volume 216.2 Å³ per formula unit, formation energy -1.964 eV/atom

W2TeO8
Space group P2/c (No. 13), 22 atoms in the conventional cell
Cell: a = 5.198 Å, b = 5.535 Å, c = 10.640 Å, β = 109.89 °
Te ×2 at 0.5000 0.4206 0.2500; neighbours 4 O at 1.88–2.13 Å
W ×4 at 0.7585 0.1591 0.0168; neighbours 6 O at 1.80–2.17 Å
O ×4 at 0.2856 0.4145 0.3882; neighbours 1 W at 1.80 Å, 1 Te at 2.13 Å
O ×4 at 0.8721 0.8681 0.9098; neighbours 2 W at 1.82–2.17 Å
O ×4 at 0.7393 0.6483 0.3612; neighbours 1 Te at 1.88 Å, 1 W at 1.94 Å
O ×4 at 0.3676 0.9361 0.3909; neighbours 2 W at 1.83–2.09 Å
Volume 143.9 Å³ per formula unit, formation energy -1.821 eV/atom

WTeO6
Space group R-3 (No. 148), 24 atoms in the conventional cell
Cell: a = 4.997 Å, c = 13.069 Å
Te ×3 at 0.6667 0.3333 0.8333; neighbours 6 O at 1.89 Å
W ×3 at 0.0000 0.0000 0.0000; neighbours 6 O at 1.89 Å
O ×18 at 0.3343 0.0543 0.9170; neighbours 1 Te at 1.89 Å, 1 W at 1.89 Å
Volume 94.2 Å³ per formula unit, formation energy -1.557 eV/atom
Same arrangement of atoms: MgPbF6, CoSnF6, MgBiF6, LiTaF6


TeO
Space group P1 (No. 1), 4 atoms in the conventional cell
Cell: a = 3.112 Å, b = 3.722 Å, c = 7.068 Å, α = 90.21 °, β = 90.03 °, γ = 103.52 °
Te ×1; neighbours 2 O at 2.16 Å
Te ×1; neighbours 2 O at 1.92 Å
O ×1; neighbours 2 Te at 1.92–2.17 Å
O ×1; neighbours 2 Te at 1.92–2.16 Å
Volume 39.8 Å³ per formula unit, formation energy -0.491 eV/atom

TeO3
Space group Pna2_1 (No. 33), 32 atoms in the conventional cell
Cell: a = 10.279 Å, b = 8.093 Å, c = 4.727 Å
Te ×4; neighbours 6 O at 1.77–2.02 Å
Te ×4; neighbours 5 O at 1.83–2.02 Å
O ×4; neighbours 2 Te at 1.83–2.02 Å
O ×4; neighbours 2 Te at 1.86–2.02 Å
O ×4; neighbours 2 Te at 1.86–1.97 Å
O ×4; neighbours 2 Te at 1.90–1.95 Å
O ×4; neighbours 2 Te at 1.86–2.00 Å
O ×4; neighbours 1 Te at 1.77 Å
Volume 49.2 Å³ per formula unit, formation energy -0.737 eV/atom


TeO2 polymorphs (±7 meV/atom)

1) P-1, 45.1 Å³ per formula unit, relative energy 27 meV/atom
   Te: 3 to 5 O at 1.88–2.19 Å
   O: 2 Te at 1.88–2.19 Å

2) P-1, 44.6 Å³ per formula unit, relative energy 60 meV/atom
   Te: 4 O at 1.85–2.24 Å
   O: 2 Te at 1.85–2.24 Å

3) P4_12_12, 43.4 Å³ per formula unit, relative energy 1 meV/atom
   Te: 4 O at 1.88–2.11 Å
   O: 2 Te at 1.88–2.11 Å

4) P-1, 47.1 Å³ per formula unit, relative energy 33 meV/atom
   Te: 4 O at 1.89–2.13 Å
   O: 2 Te at 1.89–2.13 Å

5) C2/c, 46.2 Å³ per formula unit, relative energy 1 meV/atom
   Te: 4 O at 1.91–2.08 Å
   O: 2 Te at 1.91–2.08 Å

6) P2_12_12_1, 44.9 Å³ per formula unit, relative energy 0 meV/atom
   Te: 4 O at 1.85–2.20 Å
   O: 2 Te at 1.85–2.20 Å

7) P2_12_12_1, 43.3 Å³ per formula unit, relative energy 1 meV/atom
   Te: 4 O at 1.88–2.11 Å
   O: 2 Te at 1.88–2.11 Å

8) Pbca, 45.8 Å³ per formula unit, relative energy 2 meV/atom
   Te: 4 O at 1.89–2.13 Å
   O: 2 Te at 1.89–2.13 Å


Crystal structures (±0.9 kcal/mol per atom)

ThTeO
Space group P4/nmm (No. 129), 6 atoms in the conventional cell, origin choice 2
Cell: a = 4.113 Å, c = 7.514 Å
Th ×2 at 0.2500 0.2500 0.1709; neighbours 4 O at 2.42 Å, 6 Te at 3.25–4.03 Å
Te ×2 at 0.2500 0.2500 0.6350; neighbours 6 Th at 3.25–4.03 Å
O ×2 at 0.2500 0.7500 0.0000; neighbours 4 Th at 2.42 Å
Volume 63.6 Å³ per formula unit, formation energy -203 kcal/mol

ThV2TeO12
Space group Pbca (No. 61), 128 atoms in the conventional cell
Cell: a = 11.511 Å, b = 13.000 Å, c = 12.463 Å
Th ×8 at 0.9365 0.1750 0.8449; neighbours 9 O at 2.25–2.77 Å
V ×8 at 0.5753 0.2073 0.9167; neighbours 5 O at 1.60–2.06 Å
V ×8 at 0.1824 0.0011 0.9365; neighbours 4 O at 1.66–1.77 Å
Te ×8 at 0.7720 0.2559 0.0753; neighbours 6 O at 1.84–1.94 Å
O ×8 at 0.5509 0.0864 0.9138; neighbours 1 V at 1.60 Å
O ×8 at 0.5522 0.2502 0.7914; neighbours 1 V at 1.68 Å, 1 Th at 2.37 Å
O ×8 at 0.4287 0.2620 0.9716; neighbours 1 Te at 1.91 Å, 1 V at 1.95 Å, 1 Th at 2.43 Å
O ×8 at 0.6068 0.2592 0.0703; neighbours 1 Te at 1.90 Å, 1 V at 2.06 Å, 1 Th at 2.39 Å
O ×8 at 0.7439 0.2183 0.9269; neighbours 1 Te at 1.94 Å, 1 V at 1.95 Å, 1 Th at 2.51 Å
O ×8 at 0.0877 0.0476 0.8477; neighbours 1 V at 1.67 Å, 1 Th at 2.40 Å
O ×8 at 0.1187 0.9710 0.0518; neighbours 1 V at 1.66 Å, 1 Th at 2.38 Å
O ×8 at 0.2410 0.8871 0.8823; neighbours 1 V at 1.76 Å, 1 Te at 1.94 Å
O ×8 at 0.2832 0.1006 0.9651; neighbours 1 V at 1.77 Å, 1 Te at 1.94 Å
O ×8 at 0.8056 0.2924 0.2146; neighbours 1 Te at 1.84 Å, 1 Th at 2.25 Å
O ×8 at 0.9374 0.9954 0.7254; neighbours 1 Th at 2.77 Å
O ×8 at 0.8706 0.3794 0.8360; neighbours 1 Th at 2.77 Å
Volume 233.1 Å³ per formula unit, formation energy -647 kcal/mol

ThWTe2O9
Space group I4_1/a (No. 88), 208 atoms in the conventional cell, origin choice 2
Cell: a = 19.426 Å, c = 7.698 Å
Th ×16 at 0.2370 0.1314 0.0254; neighbours 9 O at 2.26–2.62 Å
Te ×16 at 0.3761 0.2223 0.2226; neighbours 3 O at 1.84–1.91 Å
Te ×16 at 0.2583 0.1150 0.5716; neighbours 3 O at 1.86–1.92 Å
W ×16 at 0.3740 0.2361 0.7636; neighbours 6 O at 1.76–2.13 Å
O ×16 at 0.3250 0.2273 0.0107; neighbours 1 Te at 1.91 Å, 1 W at 2.13 Å, 1 Th at 2.53 Å
O ×16 at 0.2090 0.0712 0.7541; neighbours 1 Te at 1.90 Å, 2 Th at 2.40–2.46 Å
O ×16 at 0.2098 0.0654 0.2786; neighbours 1 Te at 1.86 Å, 1 Th at 2.39 Å
O ×16 at 0.1948 0.2127 0.8174; neighbours 1 W at 1.78 Å, 1 Th at 2.40 Å
O ×16 at 0.3175 0.1471 0.7544; neighbours 1 Te at 1.92 Å, 1 W at 2.05 Å, 1 Th at 2.62 Å
O ×16 at 0.4425 0.1742 0.9037; neighbours 2 W at 1.81–2.09 Å
O ×16 at 0.3187 0.2844 0.3300; neighbours 1 Te at 1.84 Å, 1 Th at 2.26 Å
O ×16 at 0.4154 0.2143 0.5671; neighbours 1 W at 1.76 Å
O ×16 at 0.3298 0.1377 0.2655; neighbours 1 Te at 1.90 Å, 2 Th at 2.58–2.62 Å
Volume 181.6 Å³ per formula unit, formation energy -665 kcal/mol

Ti3TeO8
Space group P1 (No. 1), 12 atoms in the conventional cell
Cell: a = 5.296 Å, b = 5.322 Å, c = 7.424 Å, α = 85.69 °, β = 84.06 °, γ = 75.08 °
Ti ×1 at 0.9858 0.1182 0.1202; neighbours 4 O at 1.76–1.84 Å
Ti ×1 at 0.5048 0.3911 0.6237; neighbours 4 O at 1.76–1.87 Å
Ti ×1 at 0.9924 0.5987 0.3772; neighbours 4 O at 1.79–1.82 Å
Te ×1 at 0.6021 0.8161 0.8831; neighbours 4 O at 1.87–2.08 Å
O ×1 at 0.3313 0.9561 0.0575; neighbours 1 Ti at 1.84 Å, 1 Te at 1.87 Å
O ×1 at 0.4999 0.0459 0.6861; neighbours 1 Ti at 1.87 Å, 1 Te at 1.87 Å
O ×1 at 0.9407 0.4579 0.1742; neighbours 2 Ti at 1.81–1.83 Å
O ×1 at 0.8153 0.4812 0.5757; neighbours 2 Ti at 1.82 Å
O ×1 at 0.3315 0.4915 0.4205; neighbours 2 Ti at 1.79–1.82 Å
O ×1 at 0.3631 0.6001 0.8004; neighbours 1 Ti at 1.76 Å, 1 Te at 2.08 Å
O ×1 at 0.8986 0.9485 0.3292; neighbours 2 Ti at 1.81 Å
O ×1 at 0.7829 0.0946 0.9523; neighbours 1 Ti at 1.76 Å, 1 Te at 2.08 Å
Volume 200.8 Å³ per formula unit, formation energy -709 kcal/mol

TiTe3O8
Space group Ia-3 (No. 206), 96 atoms in the conventional cell
Cell: a = 10.910 Å
Ti ×8 at 0.2500 0.7500 0.7500; neighbours 6 O at 1.95 Å
Te ×24 at 0.0000 0.2500 0.5390; neighbours 4 O at 1.88–2.11 Å
O ×16 at 0.9228 0.0772 0.5772; neighbours 3 Te at 2.11 Å
O ×48 at 0.3818 0.3128 0.8526; neighbours 1 Te at 1.88 Å, 1 Ti at 1.95 Å
Volume 162.3 Å³ per formula unit, formation energy -466 kcal/mol

Ti5Te3O18
Space group C2 (No. 5), 104 atoms in the conventional cell
Cell: a = 14.596 Å, b = 8.620 Å, c = 10.388 Å, β = 96.18 °
Ti ×4 at 0.6524 0.8708 0.9927; neighbours 6 O at 1.65–2.51 Å
Ti ×4 at 0.1525 0.0309 0.5131; neighbours 6 O at 1.83–2.15 Å
Ti ×4 at 0.3523 0.0047 0.7084; neighbours 6 O at 1.71–2.16 Å
Ti ×4 at 0.8376 0.8662 0.1992; neighbours 6 O at 1.88–2.15 Å
Ti ×2 at 0.5000 0.5239 0.0000; neighbours 6 O at 1.89–2.07 Å
Ti ×2 at 0.5000 0.8754 0.5000; neighbours 6 O at 1.86–2.14 Å
Te ×4 at 0.6575 0.2209 0.0739; neighbours 5 O at 1.85–2.23 Å
Te ×4 at 0.5005 0.6856 0.7472; neighbours 6 O at 1.88–1.98 Å
Te ×4 at 0.6736 0.1807 0.5538; neighbours 6 O at 1.88–1.97 Å
O ×4 at 0.2922 0.8868 0.1373; neighbours 1 Ti at 1.65 Å
O ×4 at 0.5889 0.8315 0.2054; neighbours 2 Ti at 1.90–2.51 Å, 1 Te at 1.91 Å
O ×4 at 0.5954 0.0180 0.4674; neighbours 2 Ti at 1.91–2.06 Å, 1 Te at 1.96 Å
O ×4 at 0.4310 0.6796 0.5725; neighbours 2 Ti at 1.92–2.14 Å, 1 Te at 1.98 Å
O ×4 at 0.6114 0.1975 0.7024; neighbours 1 Te at 1.88 Å, 1 Ti at 1.88 Å
O ×4 at 0.0644 0.0325 0.1711; neighbours 1 Te at 1.88 Å, 1 Ti at 1.92 Å
O ×4 at 0.4407 0.8470 0.3337; neighbours 1 Ti at 1.86 Å, 1 Te at 1.88 Å
O ×4 at 0.2604 0.1576 0.5971; neighbours 1 Te at 1.94 Å, 2 Ti at 2.03–2.13 Å
O ×4 at 0.5919 0.0678 0.9783; neighbours 1 Te at 1.85 Å, 1 Ti at 1.91 Å
O ×4 at 0.7403 0.2479 0.9187; neighbours 2 Ti at 1.88–2.03 Å, 1 Te at 2.13 Å
O ×4 at 0.9077 0.0418 0.3080; neighbours 1 Te at 1.96 Å, 2 Ti at 2.09–2.14 Å
O ×4 at 0.7298 0.0226 0.1524; neighbours 3 Ti at 1.98–2.31 Å, 1 Te at 2.13 Å
O ×4 at 0.4185 0.1551 0.7723; neighbours 1 Ti at 1.71 Å, 1 Te at 2.12 Å
O ×4 at 0.3984 0.3430 0.5343; neighbours 1 Ti at 1.83 Å, 1 Te at 1.92 Å
O ×4 at 0.7672 0.0422 0.6188; neighbours 1 Te at 1.88 Å, 1 Ti at 1.90 Å
O ×4 at 0.7650 0.8674 0.3685; neighbours 1 Te at 1.97 Å, 3 Ti at 2.15 Å
O ×4 at 0.4146 0.3880 0.0661; neighbours 2 Ti at 1.88 Å, 1 Te at 2.23 Å
O ×4 at 0.4338 0.7060 0.0817; neighbours 1 Te at 1.93 Å, 2 Ti at 2.00–2.07 Å
Volume 324.8 Å³ per formula unit, formation energy -1309 kcal/mol

Tl2TiTe3O12
Space group R-3m (No. 166), 54 atoms in the conventional cell
Cell: a = 7.115 Å, c = 17.338 Å
Ti ×3 at 0.3333 0.6667 0.6667; neighbours 6 O at 1.93 Å
Tl ×6 at 0.6667 0.3333 0.6987; neighbours 6 O at 3.00–3.13 Å
Te ×9 at 0.6667 0.8333 0.8333; neighbours 6 O at 1.86–1.93 Å
O ×18 at 0.4077 0.2038 0.2706; neighbours 1 Te at 1.86 Å, 1 Ti at 1.93 Å, 1 Tl at 3.00 Å
O ×18 at 0.5960 0.7980 0.4743; neighbours 2 Te at 1.93 Å, 1 Tl at 3.13 Å
Volume 253.4 Å³ per formula unit, formation energy -604 kcal/mol

Tl6TeO6
Space group R-3 (No. 148), 39 atoms in the conventional cell
Cell: a = 9.516 Å, c = 9.291 Å
Tl ×18 at 0.5682 0.8532 0.9971; neighbours 4 O at 2.44–2.91 Å
Te ×3 at 0.0000 0.0000 0.0000; neighbours 6 O at 1.95 Å
O ×18 at 0.8330 0.8324 0.1204; neighbours 1 Te at 1.95 Å, 4 Tl at 2.44–2.91 Å
Volume 242.7 Å³ per formula unit, formation energy -258 kcal/mol


TeO6 polymorphs (±7 meV/atom)

1) C2/m, 92.6 Å³ per formula unit, relative energy 0 meV/atom
   Te: 6 O at 1.78–2.20 Å
   O: 1 Te at 1.78 Å
   O: 1 O at 1.31 Å, 1 Te at 2.20 Å

2) Fd-3c, 72.2 Å³ per formula unit, relative energy 98 meV/atom
   Te: 6 O at 2.01 Å
   O: 1 O at 1.45 Å, 1 Te at 2.01 Å


JTeO3 (Pm-3m), J = Na, K and Rb (±0.7 kcal/mol per atom)

NaTeO3: a 4.007 Å; volume per formula unit 64.3 Å³; J–O distance 2.83 Å; formation energy from the elements -148 kcal/mol. KTeO3: a 4.054 Å; volume per formula unit 66.6 Å³; J–O distance 2.87 Å; formation energy from the elements -159 kcal/mol. RbTeO3: a 4.099 Å; volume per formula unit 68.9 Å³; J–O distance 2.90 Å; formation energy from the elements -152 kcal/mol.


Lowest-energy products of mixtures of solids, 0 K

Sb2Te3 + 2 Er = 2 Sb + Er2Te3   -7.68 ± 0.3 eV
3 GeI4 + 4 Tm = 3 Ge + 4 TmI3   -18.74 ± 0.4 eV
ZnI2 + TlI3: no products of lower energy found
Dy2Se3 + Th = 2 DySe + ThSe   -0.81 ± 0.2 eV
HfF4 + CaF2: no products of lower energy found
Sm2O3 + Np2O5: no products of lower energy found


Sb2Te3 + 3 Eu -> 2 Sb + 3 EuTe   -264 ± 7 kcal/mol
MnF2 + 2 Cs -> Mn + 2 CsF   -59 ± 2 kcal/mol
CdBr2 + Co: no products of lower energy found
Tc2O7 + 3 Bi2O3 -> 2 Bi3TcO8   -59 ± 9 kcal/mol
K2Se + Pb: no products of lower energy found
Bi2O3 + MoO3 -> Bi2MoO6   -22 ± 3 kcal/mol
Np2S5 + Tm2S3: no products of lower energy found
RuF3 + SmF3: no products of lower energy found


2 Sb2Te3 + 3 U = 4 Sb + 3 UTe2   -8.50 ± 0.5 eV
Lu2Se3 + PdSe2: no products of lower energy found


LiSbTe3O12 polymorphs (±3 kcal/mol)

a) P1, 186.3 Å³ per formula unit, relative energy 0.5 kcal/mol; a = 4.952 Å, b = 5.231 Å, c = 7.211 Å, α = 85.8 °, β = 90.0 °, γ = 90.0 °
   Li: 6 O at 1.89–2.18 Å
   Sb: 6 O at 1.94–1.99 Å
   Te: 6 O at 1.86–1.98 Å
   O: 1 to 2 Te at 1.86–1.98 Å, 0 to 1 Sb at 1.94–1.99 Å, 0 to 1 Li at 1.89–2.18 Å
b) P1, 186.2 Å³ per formula unit, relative energy 0.7 kcal/mol; a = 4.966 Å, b = 5.215 Å, c = 7.207 Å, α = 86.0 °, β = 89.9 °, γ = 90.0 °
   Li: 6 O at 1.89–2.22 Å
   Sb: 6 O at 1.93–2.01 Å
   Te: 6 O at 1.86–1.96 Å
   O: 1 to 2 Te at 1.86–1.96 Å, 0 to 1 Sb at 1.93–2.01 Å, 0 to 1 Li at 1.89–2.22 Å
c) P2, 203.9 Å³ per formula unit, relative energy 0.0 kcal/mol; a = 4.751 Å, b = 8.362 Å, c = 5.132 Å, β = 90.3 °
   Li: 6 O at 1.94–2.30 Å
   Sb: 6 O at 1.97–2.00 Å
   Te: 6 O at 1.88–1.98 Å
   O: 1 to 2 Te at 1.88–1.98 Å, 0 to 1 Sb at 1.97–2.00 Å, 0 to 1 Li at 1.94–2.30 Å
d) P2, 203.9 Å³ per formula unit, relative energy 3.2 kcal/mol; a = 4.741 Å, b = 8.404 Å, c = 5.119 Å, β = 90.9 °
   Li: 6 O at 2.02–2.17 Å
   Sb: 6 O at 1.95–2.05 Å
   Te: 6 O at 1.86–1.99 Å
   O: 1 to 2 Te at 1.86–1.99 Å, 0 to 1 Sb at 1.95–2.05 Å, 0 to 1 Li at 2.02–2.17 Å